## Crystal structures (computed, machine-learned potential, ±0.05 eV/atom)

### Tl2Pd3P4O14
Space group Imma (No. 74), 92 atoms in the conventional cell
Cell: a = 9.953 Å, b = 13.946 Å, c = 9.903 Å
Tl ×8 at 0.5000 0.5208 0.1855; neighbours 4 O at 2.85–2.88 Å
P ×16 at 0.7808 0.8509 0.9720; neighbours 4 O at 1.51–1.60 Å
Pd ×4 at 0.5000 0.7500 0.9377; neighbours 4 O at 2.00 Å
Pd ×4 at 0.0000 0.0000 0.0000; neighbours 4 O at 2.00 Å
Pd ×4 at 0.7500 0.7500 0.2500; neighbours 4 O at 2.00 Å
O ×8 at 0.8337 0.7500 0.9156; neighbours 2 P at 1.60 Å
O ×16 at 0.3589 0.4280 0.3988; neighbours 1 P at 1.51 Å, 1 Pd at 2.00 Å, 1 Tl at 2.85 Å
O ×16 at 0.6325 0.8578 0.9344; neighbours 1 P at 1.52 Å, 1 Pd at 2.00 Å, 1 Tl at 2.88 Å
O ×16 at 0.8075 0.8536 0.1232; neighbours 1 P at 1.52 Å, 1 Pd at 2.00 Å
Volume 343.7 Å³ per formula unit, formation energy -1.792 eV/atom

### ErRhSb
Space group Pnma (No. 62), 12 atoms in the conventional cell
Cell: a = 6.996 Å, b = 4.501 Å, c = 7.717 Å
Er ×4 at 0.5078 0.2500 0.2970; neighbours 6 Rh at 3.01–3.27 Å, 6 Sb at 3.10–3.28 Å, 6 Er at 3.57–4.50 Å
Sb ×4 at 0.6969 0.2500 0.9080; neighbours 4 Rh at 2.62–2.75 Å, 6 Er at 3.10–3.28 Å
Rh ×4 at 0.8038 0.2500 0.5809; neighbours 4 Sb at 2.62–2.75 Å, 6 Er at 3.01–3.27 Å
Volume 60.8 Å³ per formula unit, formation energy -1.122 eV/atom

### CaAl2Si3O13
Space group Cc (No. 9), 76 atoms in the conventional cell
Cell: a = 6.569 Å, b = 18.313 Å, c = 9.390 Å, β = 107.15 °
Ca ×4 at 0.5985 0.5894 0.5600; neighbours 6 O at 2.33–2.63 Å
Al ×4 at 0.4108 0.7772 0.5941; neighbours 4 O at 1.72–1.77 Å
Al ×4 at 0.8527 0.5323 0.9549; neighbours 4 O at 1.72–1.77 Å
Si ×4 at 0.7664 0.8771 0.5360; neighbours 4 O at 1.59–1.64 Å
Si ×4 at 0.2155 0.9089 0.7239; neighbours 4 O at 1.58–1.64 Å
Si ×4 at 0.5563 0.6632 0.8366; neighbours 4 O at 1.58–1.65 Å
O ×4 at 0.6934 0.7262 0.9354; neighbours 1 Si at 1.58 Å, 1 Al at 1.73 Å
O ×4 at 0.4587 0.6871 0.6624; neighbours 1 Si at 1.63 Å, 1 Al at 1.77 Å, 1 Ca at 2.34 Å
O ×4 at 0.7020 0.5926 0.8195; neighbours 1 Si at 1.65 Å, 1 Al at 1.75 Å, 1 Ca at 2.33 Å
O ×4 at 0.1212 0.5499 0.0036; neighbours 1 Si at 1.62 Å, 1 Al at 1.72 Å
O ×4 at 0.2806 0.9431 0.8913; neighbours 1 Si at 1.63 Å, 1 Al at 1.76 Å, 1 Ca at 2.33 Å
O ×4 at 0.2425 0.9714 0.6060; neighbours 1 Si at 1.64 Å, 1 Al at 1.77 Å, 1 Ca at 2.35 Å
O ×4 at 0.9616 0.8912 0.6894; neighbours 2 Si at 1.63 Å
O ×4 at 0.3503 0.8382 0.7167; neighbours 1 Si at 1.58 Å, 1 Al at 1.73 Å
O ×4 at 0.3700 0.6324 0.9000; neighbours 2 Si at 1.61 Å
O ×4 at 0.6357 0.8063 0.5515; neighbours 1 Si at 1.59 Å, 1 Al at 1.72 Å
O ×4 at 0.9439 0.6699 0.6157; neighbours 1 O at 1.20 Å, 1 Ca at 2.63 Å
O ×4 at 0.7386 0.9455 0.8752; neighbours 1 Ca at 2.57 Å
O ×4 at 0.0067 0.7179 0.7056; neighbours 1 O at 1.20 Å
Volume 269.8 Å³ per formula unit, formation energy -2.641 eV/atom

* * *

## Crystal structure (±1.2 kcal/mol per atom)

ScCo
Space group Pm-3m (No. 221), 2 atoms in the conventional cell
Cell: a = 3.130 Å
Sc ×1 at 0.5000 0.5000 0.5000
Co ×1 at 0.0000 0.0000 0.0000
Volume 30.7 Å³ per formula unit, formation energy -18 kcal/mol